Solid-state reactions, energies at 0 K (computed, machine-learned potential)

3 BeSe + Sc2S3 = 3 BeS + Sc2Se3   -11 ± 8 kcal/mol
LaF3 + LuCl3 = LaCl3 + LuF3   -19 ± 1.3 kcal/mol


3 BeSe + 2 YI3 → 3 BeI2 + Y2Se3
Formation energies (eV): BeSe −2.11; YI3 −6.54; BeI2 −2.18; Y2Se3 −10.98.
ΔE = 3×(−2.18) + 1×(−10.98) − 3×(−2.11) − 2×(−6.54) = 1.89 ± 0.4 eV

2 Na3N + 3 SrS → 3 Na2S + Sr3N2
Formation energies (eV): Na3N 0.82; SrS −4.97; Na2S −3.85; Sr3N2 −2.96.
ΔE = 3×(−3.85) + 1×(−2.96) − 2×(0.82) − 3×(−4.97) = −1.24 ± 0.5 eV


Lowest-energy products of mixtures of solids, 0 K

BeSe + IrSe2: no products of lower energy found

TcO2 + 3 Ce2O3 = Tc + Ce5O9 + CeO2
Formation energies (eV): TcO2 -4.65; Ce2O3 -18.76; Tc 0.00; Ce5O9 -53.19; CeO2 -11.44.
ΔE = 1×(0.00) + 1×(-53.19) + 1×(-11.44) − 1×(-4.65) − 3×(-18.76) = -3.70 ± 0.4 eV

SmBr3 + W: no products of lower energy found

WTe2 + Lu2Te3: no products of lower energy found

ZrF4 + Th = Zr + ThF4
Formation energies (eV): ZrF4 -19.89; Th 0.00; Zr 0.00; ThF4 -21.92.
ΔE = 1×(0.00) + 1×(-21.92) − 1×(-19.89) − 1×(0.00) = -2.03 ± 0.12 eV

TiCl4 + Th = Ti + ThCl4
Formation energies (eV): TiCl4 -8.58; Th 0.00; Ti 0.00; ThCl4 -12.45.
ΔE = 1×(0.00) + 1×(-12.45) − 1×(-8.58) − 1×(0.00) = -3.87 ± 0.12 eV


Solid-state reactions, energies at 0 K

2 BeSe + ZrF4 = 2 BeF2 + ZrSe2   -44 ± 6 kcal/mol
3 Ag2S + 2 GaF3 = 6 AgF + Ga2S3   171 ± 9 kcal/mol
Ga2S3 + Lu2Te3 = Ga2Te3 + Lu2S3   -35 ± 7 kcal/mol